Crystal structures (computed, from a machine-learned potential, ±0.05 eV/atom)

### RbBi3S5
Space group P2_1 (No. 4), 36 atoms in the conventional cell
Cell: a = 4.092 Å, b = 12.915 Å, c = 18.265 Å, β = 90.09 °
Rb ×2 at 0.7693 0.4137 0.8727
Rb ×2 at 0.7723 0.5864 0.6216
Bi ×2 at 0.7643 0.0625 0.9054
Bi ×2 at 0.7444 0.9404 0.5964
Bi ×2 at 0.7604 0.2677 0.5576
Bi ×2 at 0.7944 0.7330 0.9269
Bi ×2 at 0.8169 0.3266 0.2104
Bi ×2 at 0.7626 0.6569 0.2738
S ×2 at 0.5755 0.6546 0.7885
S ×2 at 0.7601 0.3014 0.6979
S ×2 at 0.7595 0.3027 0.3837
S ×2 at 0.7426 0.7031 0.1224
S ×2 at 0.7328 0.4050 0.0714
S ×2 at 0.7527 0.6058 0.4284
S ×2 at 0.7545 0.0909 0.0477
S ×2 at 0.7443 0.9091 0.4500
S ×2 at 0.7543 0.0079 0.7478
S ×2 at 0.7094 0.0321 0.2423
Volume 241.3 Å³ per formula unit, formation energy -0.460 eV/atom

### Mn4Co4Si3Ge
Space group Pm (No. 6), 12 atoms in the conventional cell
Cell: a = 5.837 Å, b = 3.714 Å, c = 6.881 Å, β = 90.30 °
Mn ×1 at 0.5302 0.0000 0.3139
Mn ×1 at 0.0202 0.0000 0.1807
Mn ×1 at 0.4806 0.5000 0.6889
Mn ×1 at 0.9775 0.5000 0.8159
Co ×1 at 0.6580 0.0000 0.9401
Co ×1 at 0.1525 0.0000 0.5666
Co ×1 at 0.3438 0.5000 0.0533
Co ×1 at 0.8344 0.5000 0.4408
Si ×1 at 0.2729 0.0000 0.8777
Si ×1 at 0.7709 0.0000 0.6241
Si ×1 at 0.7274 0.5000 0.1203
Ge ×1 at 0.2316 0.5000 0.3777
Volume 149.2 Å³ per formula unit, formation energy -0.398 eV/atom

### Na4Ca2Sc2SiS5O24
Space group P1 (No. 1), 114 atoms in the conventional cell
Cell: a = 8.943 Å, b = 8.956 Å, c = 22.409 Å, α = 90.15 °, β = 90.31 °, γ = 119.69 °
Na: neighbours 6 to 8 O at 2.19–3.04 Å
Ca: neighbours 6 to 7 O at 2.20–2.61 Å
Sc: neighbours 6 O at 1.88–2.27 Å
Si: neighbours 4 O at 1.59–1.67 Å
S: neighbours 4 O at 1.44–1.50 Å
O: neighbours 0 to 1 S at 1.44–1.50 Å, 0 to 2 Ca at 2.20–2.61 Å, 0 to 3 Na at 2.19–3.04 Å, 0 to 1 Sc at 1.88–2.27 Å, 0 to 1 Si at 1.59–1.67 Å
Volume 519.8 Å³ per formula unit, formation energy -2.457 eV/atom

### CrZrF6
Space group I4/mmm (No. 139), 16 atoms in the conventional cell
Cell: a = 5.690 Å, c = 8.506 Å
Zr ×2 at 0.0000 0.0000 0.5000
Cr ×2 at 0.5000 0.5000 0.5000
F ×4 at 0.0000 0.0000 0.7327
F ×8 at 0.7496 0.7496 0.5000
Volume 137.7 Å³ per formula unit, formation energy -3.469 eV/atom

### MgEr2S4
Space group I2_12_12_1 (No. 24), 28 atoms in the conventional cell
Cell: a = 8.059 Å, b = 8.941 Å, c = 8.942 Å
Er ×4 at 0.7500 0.2180 0.5000
Er ×4 at 0.0000 0.7500 0.5329
Mg ×4 at 0.3769 0.0000 0.7500
S ×8 at 0.0250 0.0500 0.5085
S ×8 at 0.7266 0.7572 0.6999
Volume 161.1 Å³ per formula unit, formation energy -2.166 eV/atom

### MgCu4Cl4O4
Space group P1 (No. 1), 13 atoms in the conventional cell
Cell: a = 5.234 Å, b = 6.378 Å, c = 6.436 Å, α = 91.22 °, β = 90.59 °, γ = 113.77 °
Mg ×1 at 0.4039 0.3731 0.7613
Cu ×1 at 0.8079 0.0597 0.3980
Cu ×1 at 0.7637 0.0254 0.9046
Cu ×1 at 0.1826 0.9258 0.6099
Cu ×1 at 0.2638 0.0030 0.1165
Cl ×1 at 0.1492 0.3334 0.0806
Cl ×1 at 0.3540 0.6742 0.5431
Cl ×1 at 0.8323 0.6680 0.9050
Cl ×1 at 0.6486 0.3266 0.4350
O ×1 at 0.5915 0.9441 0.1648
O ×1 at 0.0063 0.1240 0.6512
O ×1 at 0.4155 0.0679 0.8400
O ×1 at 0.0158 0.8849 0.3504
Volume 196.5 Å³ per formula unit, formation energy -0.932 eV/atom

### ZrNi2
Space group Fd-3m (No. 227), 24 atoms in the conventional cell, origin choice 2
Cell: a = 6.935 Å
Zr ×8 at 0.3750 0.3750 0.8750
Ni ×16 at 0.5000 0.0000 0.0000
Volume 41.7 Å³ per formula unit, formation energy -0.424 eV/atom

### Na5YC4O12
Space group P2_1/c (No. 14), 88 atoms in the conventional cell
Cell: a = 12.067 Å, b = 10.013 Å, c = 8.711 Å, β = 90.44 °
Na ×4 at 0.0713 0.3724 0.0442
Na ×4 at 0.7899 0.6261 0.3094
Na ×4 at 0.3650 0.1777 0.5098
Na ×4 at 0.5987 0.0791 0.9251
Na ×4 at 0.8954 0.1259 0.9165
Y ×4 at 0.2761 0.6242 0.2121
C ×4 at 0.4951 0.1336 0.2372
C ×4 at 0.2160 0.3809 0.3534
C ×4 at 0.0118 0.6065 0.2531
C ×4 at 0.7215 0.1335 0.6145
O ×4 at 0.0133 0.1612 0.1205
O ×4 at 0.9067 0.1528 0.3296
O ×4 at 0.7323 0.1325 0.7602
O ×4 at 0.7282 0.2524 0.0449
O ×4 at 0.2208 0.0101 0.9327
O ×4 at 0.4630 0.7025 0.1515
O ×4 at 0.0441 0.0078 0.2996
O ×4 at 0.7041 0.0292 0.5351
O ×4 at 0.6017 0.8487 0.8145
O ×4 at 0.7725 0.6062 0.7937
O ×4 at 0.5591 0.0425 0.1780
O ×4 at 0.2030 0.2677 0.4148
Volume 263.1 Å³ per formula unit, formation energy -2.168 eV/atom

---

Crystal structure (±1.2 kcal/mol per atom)

Rb4H15Ge9N5
Space group P2_1/c (No. 14), 132 atoms in the conventional cell
Cell: a = 8.962 Å, b = 14.866 Å, c = 16.886 Å, β = 91.44 °
Rb ×4 at 0.1909 0.7203 0.4098
Rb ×4 at 0.2492 0.4548 0.2565
Rb ×4 at 0.2726 0.7732 0.1467
Rb ×4 at 0.4447 0.3545 0.0534
Ge ×4 at 0.0346 0.1510 0.2643
Ge ×4 at 0.1067 0.0072 0.1844
Ge ×4 at 0.1864 0.0838 0.3833
Ge ×4 at 0.2218 0.1616 0.1508
Ge ×4 at 0.2689 0.9429 0.3019
Ge ×4 at 0.2884 0.2222 0.3074
Ge ×4 at 0.3903 0.0074 0.1755
Ge ×4 at 0.4560 0.0692 0.3376
Ge ×4 at 0.4886 0.1659 0.2114
H ×4 at 0.0047 0.8739 0.0784
H ×4 at 0.0244 0.4298 0.1216
H ×4 at 0.0801 0.3323 0.4994
H ×4 at 0.0727 0.2751 0.4179
H ×4 at 0.1056 0.3312 0.1154
H ×4 at 0.1146 0.6185 0.0485
H ×4 at 0.2187 0.5070 0.5159
H ×4 at 0.1166 0.4037 0.0428
H ×4 at 0.1387 0.5053 0.4284
H ×4 at 0.2064 0.9295 0.4789
H ×4 at 0.2846 0.5848 0.0655
H ×4 at 0.3205 0.4948 0.4382
H ×4 at 0.4206 0.3202 0.4447
H ×4 at 0.4414 0.8878 0.0346
H ×4 at 0.4553 0.1483 0.0359
N ×4 at 0.0108 0.3158 0.4529
N ×4 at 0.1180 0.3978 0.1029
N ×4 at 0.2305 0.5282 0.4590
N ×4 at 0.2176 0.6158 0.0241
N ×4 at 0.5051 0.3319 0.4850
Volume 562.3 Å³ per formula unit, formation energy −186 kcal/mol